Mixtures of solids and their lowest-energy products at 0 K (computed, from a machine-learned potential)

3 CuTe + 2 Ho → 3 Cu + Ho2Te3
Formation energies (kJ/mol): CuTe -25.1; Ho 0.0; Cu 0.0; Ho2Te3 -794.7.
ΔE = 3×(0.0) + 1×(-794.7) − 3×(-25.1) − 2×(0.0) ≈ -719 ± 30 kJ/mol

AlF3 + HF: no products of lower energy found

Crystal structures of TeF6 (±1.1 kcal/mol)

1) R-3, 101.7 Å³ per formula unit, energy above the lowest 0.0 kcal/mol; a = 5.041 Å, c = 13.869 Å
   Te (0.333, 0.667, 0.667): 6 F at 1.82 Å
   F (0.297, 0.292, 0.924): 1 Te at 1.82 Å
2) Pnma, 101.6 Å³ per formula unit, energy above the lowest 0.0 kcal/mol; a = 9.490 Å, b = 8.584 Å, c = 4.988 Å
   Te (0.128, 0.750, 0.592): 6 F at 1.82 Å
   F (0.763, 0.400, 0.562): 1 Te at 1.82 Å
   F (0.513, 0.750, 0.200): 1 Te at 1.82 Å
   F (0.743, 0.750, 0.615): 1 Te at 1.82 Å
   F (0.520, 0.900, 0.753): 1 Te at 1.82 Å

Relaxed crystal structures (±0.05 eV per atom)

Li2Fe3TeO8
Space group R-3m (No. 166), 42 atoms in the conventional cell
Cell: a = 5.926 Å, c = 15.031 Å
Li ×6; neighbours 4 O at 1.97–2.03 Å
Fe ×9; neighbours 6 O at 1.97–2.10 Å
Te ×3; neighbours 6 O at 1.94 Å
O ×6; neighbours 3 Fe at 1.97 Å, 1 Li at 1.97 Å
O ×18; neighbours 1 Te at 1.94 Å, 1 Li at 2.03 Å, 2 Fe at 2.10 Å
Volume 152.4 Å³ per formula unit, formation energy -23.86 eV per formula unit
Same arrangement of atoms: Mg2Mn3MoS8, Li2Cr3TeO8, Li2Cr3BiO8

---

Mn4RuN4
Space group P-1 (No. 2), 18 atoms in the conventional cell
Cell: a = 4.995 Å, b = 5.014 Å, c = 8.006 Å, α = 84.17 °, β = 73.41 °, γ = 70.37 °
Mn ×2; neighbours 4 N at 1.87–2.02 Å, 3 Mn at 2.72–2.80 Å, 1 Ru at 2.77 Å
Mn ×2; neighbours 4 N at 1.96–2.09 Å
Mn ×2; neighbours 5 N at 2.06–2.14 Å, 1 Ru at 2.76 Å, 2 Mn at 2.76–2.80 Å
Mn ×2; neighbours 5 N at 2.02–2.16 Å, 1 Mn at 2.72 Å, 1 Ru at 2.72 Å
Ru ×2; neighbours 4 N at 1.90–2.20 Å, 3 Mn at 2.72–2.77 Å
N ×2; neighbours 5 Mn at 1.97–2.07 Å, 1 Ru at 2.09 Å
N ×2; neighbours 3 Mn at 1.87–1.97 Å, 1 Ru at 1.90 Å
N ×2; neighbours 5 Mn at 2.02–2.11 Å, 1 Ru at 2.20 Å
N ×2; neighbours 5 Mn at 1.96–2.16 Å, 1 Ru at 2.07 Å
Volume 90.5 Å³ per formula unit, formation energy -0.68 eV per formula unit

---

MgCe2S4
Space group Pnma (No. 62), 28 atoms in the conventional cell
Cell: a = 13.045 Å, b = 3.965 Å, c = 13.771 Å
Ce ×4; neighbours 6 S at 2.77–2.89 Å
Ce ×4; neighbours 6 S at 2.74–2.96 Å
Mg ×4; neighbours 5 S at 2.52–2.65 Å
S ×4; neighbours 3 Mg at 2.52–2.63 Å, 2 Ce at 2.91 Å
S ×4; neighbours 4 Ce at 2.81–2.89 Å
S ×4; neighbours 3 Ce at 2.74–2.77 Å
S ×4; neighbours 2 Mg at 2.65 Å, 3 Ce at 2.88–2.96 Å
Volume 178.1 Å³ per formula unit, formation energy -14.65 eV per formula unit

---

GdDyNi2
Space group Amm2 (No. 38), 8 atoms in the conventional cell
Cell: a = 4.189 Å, b = 3.718 Å, c = 10.293 Å
Gd ×2; neighbours 7 Ni at 2.88–2.94 Å, 6 Dy at 3.56–3.60 Å, 4 Gd at 3.72–4.19 Å
Dy ×2; neighbours 7 Ni at 2.85–2.98 Å, 6 Gd at 3.56–3.60 Å, 4 Dy at 3.72–4.19 Å
Ni ×2; neighbours 2 Ni at 2.57 Å, 3 Dy at 2.85–2.98 Å, 4 Gd at 2.89 Å
Ni ×2; neighbours 2 Ni at 2.57 Å, 4 Dy at 2.88 Å, 3 Gd at 2.88–2.94 Å
Volume 80.1 Å³ per formula unit, formation energy -1.60 eV per formula unit

Crystal structures of FeTe2 (±1.9 kJ/mol)

A) P-3m1, 69.1 Å³ per formula unit, relative energy 43.6 kJ/mol
   Fe: 6 Te at 2.60 Å
   Te: 3 Fe at 2.60 Å
B) Pa-3, 60.6 Å³ per formula unit, relative energy 7.5 kJ/mol
   Fe: 6 Te at 2.58 Å
   Te: 3 Fe at 2.58 Å, 1 Te at 2.82 Å
C) Pnnm, 62.6 Å³ per formula unit, relative energy 0.0 kJ/mol
   Fe: 6 Te at 2.54 Å
   Te: 3 Fe at 2.54 Å, 1 Te at 2.90 Å

Crystal structures of Fe2Te3O9 (±7 meV/atom)

1) Pnma, 194.3 Å³ per formula unit, relative energy 8 meV/atom
   Fe: 6 O at 1.90–2.15 Å
   Te: 3 O at 1.86–1.93 Å
   O: 1 Te at 1.86–1.93 Å, 1 to 2 Fe at 1.90–2.15 Å

2) Pnma, 181.6 Å³ per formula unit, relative energy 0 meV/atom
   Fe: 6 O at 1.99–2.18 Å
   Te: 3 to 4 O at 1.90–2.43 Å
   O: 1 to 2 Te at 1.90–2.43 Å, 0 to 2 Fe at 1.99–2.18 Å

Crystal structures of Fe4Te3S (±5 kJ/mol)

1) Amm2, 171.7 Å³ per formula unit, relative energy 8.9 kJ/mol; a = 3.716 Å, b = 7.449 Å, c = 12.407 Å
   Fe (0.500, 0.255, 0.120): 1 S at 2.27 Å, 3 Te at 2.58 Å, 4 Fe at 2.60–2.66 Å
   Fe (0.000, 0.500, 0.117): 4 Te at 2.59 Å, 4 Fe at 2.60 Å
   Fe (0.000, 0.000, 0.123): 2 S at 2.26 Å, 2 Te at 2.57 Å, 4 Fe at 2.66 Å
   Te (0.500, 0.500, 0.972): 4 Fe at 2.59 Å
   Te (0.000, 0.753, 0.764): 4 Fe at 2.57–2.59 Å
   S (0.500, 0.000, 0.019): 4 Fe at 2.26 Å

2) P4mm, 166.3 Å³ per formula unit, relative energy 0.0 kJ/mol; a = 3.697 Å, c = 12.164 Å
   Fe (0.500, 0.000, 0.008): 4 Te at 2.59 Å, 4 Fe at 2.61 Å
   Fe (0.500, 0.000, 0.482): 2 S at 2.24 Å, 2 Te at 2.55 Å, 4 Fe at 2.61 Å
   Te (0.500, 0.500, 0.858): 4 Fe at 2.60 Å
   Te (0.000, 0.000, 0.157): 4 Fe at 2.59 Å
   Te (0.000, 0.000, 0.627): 4 Fe at 2.55 Å
   S (0.500, 0.500, 0.378): 4 Fe at 2.24 Å

Crystal structures of Li2Fe3TeO8 (±2 kcal/mol)

a) R-3m, 152.4 Å³ per formula unit, energy above the lowest 3.3 kcal/mol; a = 5.926 Å, c = 15.031 Å
   Li: 4 O at 1.97–2.03 Å
   Fe: 6 O at 1.97–2.10 Å
   Te: 6 O at 1.94 Å
   O: 2 to 3 Fe at 1.97–2.10 Å, 1 Li at 1.97–2.03 Å, 0 to 1 Te at 1.94 Å
b) C2/m, 152.5 Å³ per formula unit, energy above the lowest 3.3 kcal/mol; a = 10.575 Å, b = 5.928 Å, c = 10.264 Å, β = 108.6 °
   Li: 4 O at 1.97–2.05 Å
   Fe: 6 O at 1.96–2.13 Å
   Te: 6 O at 1.93 Å
   O: 2 to 3 Fe at 1.96–2.13 Å, 1 Li at 1.97–2.05 Å, 0 to 1 Te at 1.93 Å
c) P6_3mc, 145.2 Å³ per formula unit, energy above the lowest 0.0 kcal/mol; a = 5.898 Å, c = 9.643 Å
   Li: 4 O at 1.81–2.04 Å
   Fe: 6 O at 1.93–2.12 Å
   Te: 6 O at 1.93–1.96 Å
   O: 0 to 1 Te at 1.93–1.96 Å, 1 Li at 1.81–2.04 Å, 2 to 3 Fe at 1.93–2.12 Å

Crystal structures of Li4Fe3TeO8 (±10 kJ/mol)

A) P1, 184.9 Å³ per formula unit, relative energy 28.8 kJ/mol
   Li: 4 O at 1.89–2.47 Å
   Fe: 4 O at 1.84–2.16 Å
   Te: 4 O at 1.89–2.11 Å
   O: 0 to 1 Te at 1.89–2.11 Å, 2 Li at 1.89–2.47 Å, 1 to 2 Fe at 1.84–2.16 Å

B) R-3m, 154.1 Å³ per formula unit, relative energy 0.0 kJ/mol
   Li: 6 O at 2.10–2.32 Å
   Fe: 6 O at 2.03–2.17 Å
   Te: 6 O at 1.93 Å
   O: 2 to 3 Fe at 2.03–2.17 Å, 3 Li at 2.10–2.32 Å, 0 to 1 Te at 1.93 Å

Mixtures of solids and their lowest-energy products at 0 K

3 Ga2Te3 + 2 As2Te3 → 4 As + 3 Ga2Te5   -4 ± 20 kcal/mol
FeSe + 2 CeSe2 → Ce2Se3 + FeSe2   -3 ± 6 kcal/mol
Ho2O3 + CaO: no products of lower energy found

Crystal structures of Ga2Te3 (±0.8 kcal/mol)

1) Cc, 152.9 Å³ per formula unit, energy above the lowest 0.0 kcal/mol; a = 7.177 Å, b = 12.551 Å, c = 7.167 Å, β = 108.7 °
   Ga (0.560, 0.086, 0.878): 4 Te at 2.55–2.66 Å
   Ga (0.031, 0.249, 0.875): 4 Te at 2.56–2.67 Å
   Te (0.434, 0.581, 0.021): 2 Ga at 2.55 Å
   Te (0.887, 0.422, 0.990): 3 Ga at 2.65 Å
   Te (0.422, 0.265, 0.986): 3 Ga at 2.65–2.67 Å

2) C2/m, 135.3 Å³ per formula unit, energy above the lowest 38.2 kcal/mol; a = 7.366 Å, b = 3.971 Å, c = 9.266 Å, β = 92.8 °
   Ga (0.226, 0.000, 0.595): 2 Ga at 2.68 Å, 3 Te at 2.74–2.86 Å
   Te (0.000, 0.000, 0.000): 4 Te at 3.03 Å
   Te (0.454, 0.000, 0.242): 3 Ga at 2.74–2.86 Å, 2 Te at 3.03 Å

3) Imm2, 153.3 Å³ per formula unit, energy above the lowest 1.2 kcal/mol; a = 4.133 Å, b = 12.451 Å, c = 5.959 Å
   Ga (0.000, 0.161, 0.185): 4 Te at 2.55–2.66 Å
   Te (0.500, 0.155, 0.903): 3 Ga at 2.64–2.66 Å
   Te (0.000, 0.000, 0.450): 2 Ga at 2.55 Å